# CdGeX2 in I-42d (No. 122): X = N, P and As (computed, ±1.2 kcal/mol per atom)

| compound | a (Å) | c (Å) | X–Ge distance (Å) | formation energy from the elements (kcal/mol) |
| --- | --- | --- | --- | --- |
| CdGeN2 | 4.889 | 8.618 | 1.86 | -8 |
| CdGeP2 | 5.720 | 10.782 | 2.33 | -13 |
| CdGeAs2 | 5.927 | 11.236 | 2.43 | -11 |

---

# Crystal structures of CdGeN2 (±7 meV/atom)

1) I-42d, 51.5 Å³ per formula unit, energy above the lowest 12 meV/atom; a = 4.889 Å, c = 8.618 Å
   Cd (0.000, 0.500, 0.750): 4 N at 2.25 Å
   Ge (0.500, 0.000, 0.750): 4 N at 1.86 Å
   N (0.317, 0.750, 0.625): 2 Ge at 1.86 Å, 2 Cd at 2.25 Å
2) Pbca, 52.0 Å³ per formula unit, energy above the lowest 71 meV/atom; a = 5.423 Å, b = 10.856 Å, c = 14.141 Å
   Cd (0.222, 0.975, 0.939): 4 N at 2.20–2.35 Å
   Cd (0.298, 0.262, 0.810): 4 N at 2.21–2.48 Å
   Ge (0.186, 0.024, 0.687): 4 N at 1.85–1.86 Å
   Ge (0.291, 0.279, 0.562): 4 N at 1.84–1.86 Å
   N (0.138, 0.476, 0.793): 2 Ge at 1.85 Å, 2 Cd at 2.20–2.48 Å
   N (0.131, 0.272, 0.954): 2 Ge at 1.84–1.86 Å, 2 Cd at 2.23–2.35 Å
   N (0.201, 0.442, 0.580): 2 Ge at 1.85 Å, 2 Cd at 2.20–2.33 Å
   N (0.191, 0.194, 0.669): 2 Ge at 1.86 Å, 2 Cd at 2.21–2.28 Å
3) Pna2_1, 51.8 Å³ per formula unit, energy above the lowest 0 meV/atom; a = 5.595 Å, b = 6.856 Å, c = 5.398 Å
   Cd (0.579, 0.876, 0.997): 4 N at 2.23–2.26 Å
   Ge (0.567, 0.375, 0.000): 4 N at 1.84–1.86 Å
   N (0.548, 0.407, 0.341): 2 Ge at 1.84 Å, 2 Cd at 2.23–2.25 Å
   N (0.613, 0.843, 0.411): 2 Ge at 1.86 Å, 2 Cd at 2.25 Å